# Relaxed crystal structures (calculated, ±0.05 eV/atom)

Ba15Fe7S25
Space group Pnma (No. 62), 188 atoms in the conventional cell
Cell: a = 41.762 Å, b = 9.512 Å, c = 12.613 Å
Ba ×4 at 0.0866 0.7500 0.5137; neighbours 8 S at 3.06–4.05 Å
Ba ×4 at 0.8138 0.2500 0.0842; neighbours 8 S at 3.13–3.47 Å
Ba ×8 at 0.2838 0.5155 0.7735; neighbours 9 S at 3.16–3.73 Å
Ba ×4 at 0.9759 0.7500 0.9538; neighbours 8 S at 3.01–3.36 Å
Ba ×8 at 0.5152 0.4731 0.1561; neighbours 9 S at 3.13–3.90 Å
Ba ×8 at 0.8155 0.0316 0.4013; neighbours 9 S at 3.14–3.98 Å
Ba ×8 at 0.3907 0.4862 0.6558; neighbours 9 S at 3.20–4.04 Å
Ba ×8 at 0.4061 0.9967 0.2926; neighbours 9 S at 3.23–4.08 Å
Ba ×4 at 0.7254 0.2500 0.5014; neighbours 8 S at 2.95–3.38 Å
Ba ×4 at 0.8874 0.7500 0.5610; neighbours 8 S at 3.04–4.11 Å
Fe ×4 at 0.5566 0.7500 0.5432; neighbours 4 S at 2.20–2.28 Å
Fe ×4 at 0.9707 0.2500 0.8407; neighbours 4 S at 2.18–2.30 Å
Fe ×4 at 0.8414 0.2500 0.6585; neighbours 4 S at 2.23–2.27 Å
Fe ×4 at 0.7342 0.2500 0.9505; neighbours 4 S at 2.21–2.34 Å
Fe ×4 at 0.3548 0.7500 0.4914; neighbours 4 S at 2.21–2.27 Å
Fe ×4 at 0.1709 0.2500 0.7906; neighbours 4 S at 2.19–2.27 Å
Fe ×4 at 0.5365 0.2500 0.8984; neighbours 4 S at 2.22–2.33 Å
S ×4 at 0.7067 0.7500 0.0754; neighbours 1 Fe at 2.27 Å, 5 Ba at 2.99–3.19 Å
S ×4 at 0.1636 0.2500 0.1599; neighbours 1 Fe at 2.26 Å, 6 Ba at 3.28–4.11 Å
S ×8 at 0.5375 0.5646 0.4483; neighbours 2 Fe at 2.25–2.28 Å, 5 Ba at 3.04–4.08 Å
S ×8 at 0.9391 0.9515 0.4372; neighbours 1 Fe at 2.22 Å, 5 Ba at 3.10–3.46 Å
S ×4 at 0.9074 0.7500 0.0283; neighbours 1 Fe at 2.21 Å, 5 Ba at 3.01–3.49 Å
S ×4 at 0.8321 0.2500 0.8325; neighbours 1 Fe at 2.23 Å, 5 Ba at 3.27–3.50 Å
S ×4 at 0.1909 0.2500 0.4455; neighbours 1 Fe at 2.24 Å, 5 Ba at 3.27–3.31 Å
S ×8 at 0.2393 0.9470 0.0205; neighbours 1 Fe at 2.21 Å, 5 Ba at 2.95–3.64 Å
S ×8 at 0.1357 0.5480 0.3927; neighbours 1 Fe at 2.24 Å, 5 Ba at 3.05–3.73 Å
S ×4 at 0.6328 0.2500 0.8291; neighbours 1 Fe at 2.19 Å, 5 Ba at 3.04–3.56 Å
S ×4 at 0.4909 0.2500 0.9929; neighbours 1 Fe at 2.25 Å, 5 Ba at 3.13–3.25 Å
S ×4 at 0.1365 0.7500 0.6956; neighbours 6 Ba at 3.10–3.47 Å
S ×4 at 0.0365 0.7500 0.7887; neighbours 1 Fe at 2.28 Å, 6 Ba at 3.28–4.05 Å
S ×4 at 0.7332 0.7500 0.7848; neighbours 6 Ba at 3.16–3.26 Å
S ×4 at 0.4333 0.2500 0.7803; neighbours 1 Fe at 2.18 Å, 5 Ba at 3.06–3.49 Å
S ×4 at 0.6092 0.7500 0.5323; neighbours 1 Fe at 2.20 Å, 5 Ba at 3.27–3.33 Å
S ×4 at 0.4366 0.7500 0.7548; neighbours 6 Ba at 3.10–3.39 Å
S ×8 at 0.1639 0.4369 0.8982; neighbours 2 Fe at 2.26 Å, 5 Ba at 3.13–4.04 Å
S ×4 at 0.4773 0.7500 0.2804; neighbours 2 Fe at 2.30–2.33 Å, 5 Ba at 3.35–3.79 Å
S ×4 at 0.2221 0.2500 0.7308; neighbours 2 Fe at 2.27–2.34 Å, 5 Ba at 3.38–3.65 Å
Volume 1252.6 Å³ per formula unit, formation energy -1.784 eV/atom

Co5SnB2O10
Space group Pmc2_1 (No. 26), 36 atoms in the conventional cell
Cell: a = 3.110 Å, b = 9.383 Å, c = 12.339 Å
Co ×2 at 0.0000 0.2291 0.4942; neighbours 6 O at 1.99–2.30 Å
Co ×2 at 0.5000 0.7704 0.2179; neighbours 6 O at 1.88–2.35 Å
Co ×2 at 0.5000 0.7623 0.7834; neighbours 6 O at 1.97–2.21 Å
Co ×2 at 0.5000 0.7626 0.4967; neighbours 6 O at 1.92–2.28 Å
Co ×2 at 0.0000 0.9849 0.3832; neighbours 6 O at 2.02–2.16 Å
Sn ×2 at 0.0000 0.5068 0.6161; neighbours 6 O at 2.04–2.10 Å
B ×2 at 0.0000 0.0294 0.1390; neighbours 3 O at 1.37–1.40 Å
B ×2 at 0.0000 0.4842 0.8619; neighbours 3 O at 1.36–1.40 Å
O ×2 at 0.5000 0.8522 0.3565; neighbours 4 Co at 1.88–2.02 Å
O ×2 at 0.5000 0.6426 0.6434; neighbours 2 Sn at 2.04 Å, 2 Co at 2.06–2.13 Å
O ×2 at 0.0000 0.8806 0.1387; neighbours 1 B at 1.40 Å, 3 Co at 2.06–2.11 Å
O ×2 at 0.0000 0.6288 0.8592; neighbours 1 B at 1.36 Å, 3 Co at 2.13–2.21 Å
O ×2 at 0.0000 0.1009 0.2358; neighbours 1 B at 1.37 Å, 3 Co at 2.10–2.12 Å
O ×2 at 0.0000 0.4066 0.7654; neighbours 1 B at 1.40 Å, 1 Sn at 2.07 Å, 2 Co at 2.35 Å
O ×2 at 0.0000 0.8947 0.5438; neighbours 1 B at 1.37 Å, 3 Co at 2.07–2.16 Å
O ×2 at 0.0000 0.5926 0.4592; neighbours 1 B at 1.40 Å, 1 Sn at 2.10 Å, 2 Co at 2.28 Å
O ×2 at 0.5000 0.1350 0.4231; neighbours 5 Co at 1.97–2.16 Å
O ×2 at 0.5000 0.3665 0.5827; neighbours 2 Sn at 2.08 Å, 3 Co at 2.11–2.30 Å
Volume 180.1 Å³ per formula unit, formation energy -1.778 eV/atom

Na2MgV2O4F4
Space group Pm (No. 6), 13 atoms in the conventional cell
Cell: a = 6.390 Å, b = 3.817 Å, c = 6.866 Å, β = 116.27 °
Na ×1 at 0.4541 0.0000 0.8407; neighbours 6 F at 2.11–2.59 Å, 2 O at 2.47–2.78 Å
Na ×1 at 0.5332 0.5000 0.2033; neighbours 5 F at 2.21–2.42 Å, 2 O at 2.24–3.03 Å
Mg ×1 at 0.1642 0.5000 0.5186; neighbours 4 O at 1.97–2.40 Å, 2 F at 2.00–2.19 Å
V ×1 at 0.8822 0.5000 0.7799; neighbours 4 O at 1.63–2.18 Å, 2 F at 1.98–2.09 Å
V ×1 at 0.0465 0.0000 0.1636; neighbours 4 O at 1.78–1.92 Å, 2 F at 1.91–1.94 Å
O ×1 at 0.8446 0.5000 0.5283; neighbours 1 V at 1.63 Å, 1 Mg at 2.07 Å, 1 Na at 2.24 Å
O ×1 at 0.1759 0.0000 0.4521; neighbours 1 V at 1.78 Å, 2 Mg at 1.97 Å, 1 Na at 2.47 Å
O ×1 at 0.8946 0.0000 0.8522; neighbours 3 V at 1.92–1.96 Å, 1 Na at 2.78 Å
O ×1 at 0.0312 0.5000 0.1328; neighbours 3 V at 1.92–2.18 Å, 1 Mg at 2.40 Å, 1 Na at 3.03 Å
F ×1 at 0.7388 0.0000 0.1540; neighbours 1 V at 1.94 Å, 3 Na at 2.11–2.42 Å
F ×1 at 0.2300 0.5000 0.8322; neighbours 1 Mg at 2.00 Å, 1 V at 2.09 Å, 3 Na at 2.37–2.42 Å
F ×1 at 0.5452 0.5000 0.7048; neighbours 1 V at 1.98 Å, 1 Mg at 2.19 Å, 2 Na at 2.31 Å
F ×1 at 0.3438 0.0000 0.1615; neighbours 1 V at 1.91 Å, 3 Na at 2.21–2.59 Å
Volume 150.2 Å³ per formula unit, formation energy -2.820 eV/atom

CaCdW2O8
Space group I-4 (No. 82), 24 atoms in the conventional cell
Cell: a = 5.192 Å, c = 11.172 Å
Ca ×2 at 0.5000 0.5000 0.5000; neighbours 8 O at 2.41–2.44 Å
Cd ×2 at 0.0000 0.5000 0.2500; neighbours 8 O at 2.39–2.43 Å
W ×2 at 0.0000 0.0000 0.5000; neighbours 8 O at 1.79–2.83 Å
W ×2 at 0.0000 0.5000 0.7500; neighbours 8 O at 1.79–2.85 Å
O ×8 at 0.8454 0.2435 0.4124; neighbours 2 W at 1.79–2.85 Å, 1 Cd at 2.39 Å, 1 Ca at 2.44 Å
O ×8 at 0.2416 0.6584 0.6629; neighbours 2 W at 1.79–2.83 Å, 1 Ca at 2.41 Å, 1 Cd at 2.43 Å
Volume 150.6 Å³ per formula unit, formation energy -2.412 eV/atom

K3Mn3H2C12O13
Space group P2_1/c (No. 14), 132 atoms in the conventional cell
Cell: a = 8.760 Å, b = 13.814 Å, c = 15.651 Å, β = 101.96 °
K ×4 at 0.6923 0.5983 0.2975; neighbours 8 O at 2.70–3.48 Å
K ×4 at 0.8091 0.7323 0.0529; neighbours 8 O at 2.68–3.08 Å
K ×4 at 0.1687 0.5252 0.1422; neighbours 7 O at 2.66–2.95 Å
Mn ×4 at 0.2521 0.8344 0.9529; neighbours 5 C at 1.78–1.99 Å, 2 Mn at 2.58–2.81 Å
Mn ×4 at 0.3574 0.6599 0.9568; neighbours 5 C at 1.76–2.00 Å, 2 Mn at 2.58–2.81 Å
Mn ×4 at 0.1387 0.7164 0.8071; neighbours 4 C at 1.75–1.82 Å, 2 Mn at 2.81 Å
H ×4 at 0.5791 0.7075 0.6847; neighbours 1 O at 0.96 Å
H ×4 at 0.6787 0.6187 0.6795; neighbours 1 O at 0.96 Å
C ×4 at 0.2749 0.9215 0.8718; neighbours 1 O at 1.17 Å, 1 Mn at 1.79 Å
C ×4 at 0.0555 0.8693 0.9549; neighbours 1 O at 1.16 Å, 1 Mn at 1.80 Å
C ×4 at 0.3358 0.9000 0.0487; neighbours 1 O at 1.16 Å, 1 Mn at 1.78 Å
C ×4 at 0.2017 0.7209 0.0177; neighbours 1 O at 1.20 Å, 2 Mn at 1.97–2.00 Å
C ×4 at 0.4594 0.7857 0.9391; neighbours 1 O at 1.20 Å, 2 Mn at 1.99 Å
C ×4 at 0.4884 0.6323 0.0553; neighbours 1 O at 1.17 Å, 1 Mn at 1.76 Å
C ×4 at 0.4732 0.6104 0.8846; neighbours 1 O at 1.16 Å, 1 Mn at 1.80 Å
C ×4 at 0.2324 0.5567 0.9512; neighbours 1 O at 1.17 Å, 1 Mn at 1.79 Å
C ×4 at 0.3108 0.7534 0.7677; neighbours 1 O at 1.16 Å, 1 Mn at 1.82 Å
C ×4 at 0.0200 0.8053 0.7473; neighbours 1 O at 1.18 Å, 1 Mn at 1.75 Å
C ×4 at 0.9884 0.6862 0.8658; neighbours 1 O at 1.17 Å, 1 Mn at 1.80 Å
C ×4 at 0.1026 0.6152 0.7347; neighbours 1 O at 1.16 Å, 1 Mn at 1.79 Å
O ×4 at 0.2884 0.9780 0.8183; neighbours 1 C at 1.17 Å, 1 K at 2.74 Å
O ×4 at 0.9281 0.8892 0.9585; neighbours 1 C at 1.16 Å, 2 K at 2.91–2.93 Å
O ×4 at 0.3870 0.9433 0.1118; neighbours 1 C at 1.16 Å, 1 K at 2.74 Å
O ×4 at 0.1190 0.6977 0.0666; neighbours 1 C at 1.20 Å, 2 K at 2.66–2.72 Å
O ×4 at 0.5813 0.8151 0.9267; neighbours 1 C at 1.20 Å, 2 K at 2.70–2.75 Å
O ×4 at 0.5783 0.6132 0.1195; neighbours 1 C at 1.17 Å, 2 K at 2.76–2.96 Å
O ×4 at 0.5516 0.5769 0.8407; neighbours 1 C at 1.16 Å, 1 K at 2.79 Å
O ×4 at 0.1531 0.4891 0.9546; neighbours 1 C at 1.17 Å, 3 K at 2.92–3.08 Å
O ×4 at 0.4150 0.7802 0.7382; neighbours 1 C at 1.16 Å, 1 K at 2.94 Å
O ×4 at 0.9397 0.8653 0.7077; neighbours 1 C at 1.18 Å, 3 K at 2.80–2.87 Å
O ×4 at 0.8841 0.6675 0.8989; neighbours 1 C at 1.17 Å, 2 K at 2.76–2.77 Å
O ×4 at 0.0754 0.5516 0.6851; neighbours 1 C at 1.16 Å, 1 K at 2.88 Å
O ×4 at 0.6818 0.6884 0.6781; neighbours 2 H at 0.96 Å, 2 K at 2.68–3.48 Å
Volume 463.2 Å³ per formula unit, formation energy -0.938 eV/atom

Ba2CaCuGa2F14
Space group C2/c (No. 15), 80 atoms in the conventional cell
Cell: a = 13.669 Å, b = 5.298 Å, c = 14.632 Å, β = 91.72 °
Ba ×8 at 0.3093 0.9367 0.3793; neighbours 12 F at 2.66–3.35 Å
Ca ×4 at 0.5000 0.4209 0.2500; neighbours 8 F at 2.25–2.50 Å
Ga ×8 at 0.3795 0.9778 0.1239; neighbours 6 F at 1.85–1.93 Å
Cu ×4 at 0.0000 0.0000 0.0000; neighbours 6 F at 1.87–2.32 Å
F ×8 at 0.0554 0.9388 0.6162; neighbours 1 Cu at 1.87 Å, 1 Ca at 2.25 Å, 1 Ba at 2.72 Å
F ×8 at 0.1333 0.7685 0.4528; neighbours 1 Ga at 1.91 Å, 1 Cu at 2.32 Å, 2 Ba at 2.78–2.81 Å
F ×8 at 0.4152 0.7958 0.0190; neighbours 1 Ga at 1.89 Å, 1 Cu at 1.97 Å, 1 Ba at 2.85 Å
F ×8 at 0.3772 0.7053 0.2048; neighbours 1 Ga at 1.87 Å, 1 Ca at 2.34 Å, 2 Ba at 3.00–3.14 Å
F ×8 at 0.0071 0.5673 0.1546; neighbours 1 Ga at 1.85 Å, 1 Ca at 2.34 Å, 1 Ba at 2.66 Å
F ×8 at 0.1586 0.6962 0.2782; neighbours 1 Ga at 1.93 Å, 1 Ca at 2.50 Å, 2 Ba at 2.73–2.81 Å
F ×8 at 0.2489 0.9198 0.0930; neighbours 1 Ga at 1.85 Å, 3 Ba at 2.71–3.35 Å
Volume 264.8 Å³ per formula unit, formation energy -3.420 eV/atom

FeCu2InTe4
Space group I-4 (No. 82), 16 atoms in the conventional cell
Cell: a = 6.061 Å, c = 12.114 Å
In ×2 at 0.5000 0.0000 0.7500; neighbours 4 Te at 2.78 Å
Fe ×2 at 0.5000 0.5000 0.5000; neighbours 4 Te at 2.59 Å
Cu ×2 at 0.0000 0.0000 0.5000; neighbours 4 Te at 2.57 Å
Cu ×2 at 0.5000 0.0000 0.2500; neighbours 4 Te at 2.56 Å
Te ×8 at 0.7361 0.2330 0.3814; neighbours 2 Cu at 2.56 Å, 1 Fe at 2.59 Å, 1 In at 2.78 Å
Volume 222.5 Å³ per formula unit, formation energy -0.206 eV/atom

LiYO2
Space group P2_1/c (No. 14), 16 atoms in the conventional cell
Cell: a = 6.157 Å, b = 6.102 Å, c = 6.264 Å, β = 119.38 °
Li ×4 at 0.2937 0.6585 0.0707; neighbours 3 O at 1.89–2.00 Å
Y ×4 at 0.2321 0.1317 0.9764; neighbours 6 O at 2.20–2.33 Å
O ×4 at 0.4522 0.3939 0.2625; neighbours 2 Li at 1.96–2.00 Å, 3 Y at 2.29–2.33 Å
O ×4 at 0.9856 0.1749 0.1499; neighbours 1 Li at 1.89 Å, 3 Y at 2.20–2.27 Å
Volume 51.3 Å³ per formula unit, formation energy -3.263 eV/atom

# Crystal structures of BaFe4O7 (±7 meV/atom)

A) P31c, 184.5 Å³ per formula unit, relative energy 194 meV/atom; a = 6.505 Å, c = 10.069 Å
   Ba (0.667, 0.333, 0.517): 9 O at 2.60–3.32 Å
   Fe (0.869, 0.209, 0.192): 4 O at 1.83–2.04 Å
   Fe (0.000, 0.000, 0.450): 4 O at 1.83–1.93 Å
   O (0.965, 0.241, 0.017): 2 Fe at 1.83–1.85 Å, 1 Ba at 2.60 Å
   O (0.000, 0.000, 0.758): 4 Fe at 1.93–2.04 Å
   O (0.478, 0.446, 0.234): 2 Fe at 1.83–1.85 Å, 2 Ba at 3.01–3.32 Å
B) P6_3/m, 156.8 Å³ per formula unit, relative energy 0 meV/atom; a = 5.134 Å, c = 13.741 Å
   Ba (0.333, 0.667, 0.750): 9 O at 2.82–2.96 Å
   Fe (0.000, 0.000, 0.615): 4 O at 1.85 Å
   Fe (0.667, 0.333, 0.508): 6 O at 1.98–2.05 Å
   O (0.000, 0.000, 0.750): 2 Fe at 1.85 Å, 3 Ba at 2.96 Å
   O (0.009, 0.653, 0.582): 3 Fe at 1.87–2.05 Å, 1 Ba at 2.82 Å

# Crystal structures of BaFeSi4O10

1) P4/ncc, 227.0 Å³ per formula unit, relative energy 0 meV/atom; a = 7.523 Å, c = 16.045 Å
   Ba: 12 O at 2.72–3.52 Å
   Fe: 4 O at 1.98 Å
   Si: 4 O at 1.58–1.63 Å
   O: 1 to 2 Si at 1.58–1.63 Å, 0 to 1 Fe at 1.98 Å, 0 to 2 Ba at 2.72–3.52 Å
2) P2_12_12, 222.5 Å³ per formula unit, relative energy 0 meV/atom; a = 7.376 Å, b = 7.528 Å, c = 8.014 Å
   Ba: 10 O at 2.72–3.22 Å
   Fe: 4 O at 1.94–2.04 Å
   Si: 4 O at 1.58–1.63 Å
   O: 1 to 2 Si at 1.58–1.63 Å, 0 to 1 Fe at 1.94–2.04 Å, 0 to 2 Ba at 2.72–3.22 Å
3) P4/nmm, 226.3 Å³ per formula unit, relative energy 10 meV/atom; a = 7.584 Å, c = 7.868 Å
   Ba: 12 O at 2.86–3.08 Å
   Fe: 4 O at 1.97 Å
   Si: 4 O at 1.58–1.63 Å
   O: 1 to 2 Si at 1.58–1.63 Å, 0 to 1 Fe at 1.97 Å, 0 to 2 Ba at 2.86–3.08 Å

# Crystal structures of BaFe2O4

A) Pnma, 109.0 Å³ per formula unit, relative energy 10 meV/atom; a = 10.832 Å, b = 17.239 Å, c = 9.337 Å
   Ba: 9 O at 2.62–3.62 Å
   Fe: 4 O at 1.84–1.88 Å
   O: 2 Fe at 1.84–1.88 Å, 2 to 3 Ba at 2.62–3.62 Å

B) P6_322, 112.5 Å³ per formula unit, relative energy 36 meV/atom; a = 5.372 Å, c = 9.003 Å
   Ba: 9 O at 2.85–3.10 Å
   Fe: 4 O at 1.83–1.86 Å
   O: 2 Fe at 1.83–1.86 Å, 2 to 3 Ba at 2.85–3.10 Å

C) Cmc2_1, 107.2 Å³ per formula unit, relative energy 0 meV/atom; a = 8.388 Å, b = 19.043 Å, c = 5.368 Å
   Ba: 7 to 10 O at 2.67–3.16 Å
   Fe: 4 O at 1.85–1.87 Å
   O: 2 Fe at 1.85–1.87 Å, 2 to 3 Ba at 2.67–3.16 Å

# Crystal structures of BaHPO4 (±5 kJ/mol)

A) Cm, 92.0 Å³ per formula unit, relative energy 17.5 kJ/mol; a = 13.889 Å, b = 22.532 Å, c = 4.705 Å, β = 90.9 °
   Ba: 10 to 11 O at 2.61–3.33 Å
   P: 4 O at 1.51–1.64 Å
   H: 1 O at 0.98–1.00 Å
   O: 0 to 1 H at 0.98–1.00 Å, 1 P at 1.51–1.64 Å, 1 to 3 Ba at 2.61–3.33 Å
B) Pnma, 91.2 Å³ per formula unit, relative energy 0.0 kJ/mol; a = 14.050 Å, b = 17.000 Å, c = 4.582 Å
   Ba: 10 O at 2.69–3.50 Å
   P: 4 O at 1.51–1.60 Å
   H: 1 O at 0.99–1.02 Å
   O: 1 P at 1.51–1.60 Å, 1 to 3 Ba at 2.69–3.50 Å, 0 to 1 H at 0.99–1.02 Å